## Relaxed crystal structures (computed, ±0.05 eV/atom)

### W3Os3C2
Space group C2 (No. 5), 16 atoms in the conventional cell
Cell: a = 4.973 Å, b = 2.797 Å, c = 14.638 Å, β = 93.04 °
Os ×4; neighbours 3 C at 2.08–2.10 Å, 3 W at 2.74 Å, 7 Os at 2.76–2.85 Å
Os ×2; neighbours 6 C at 2.19–2.20 Å, 8 Os at 2.76–2.85 Å
W ×4; neighbours 10 W at 2.73–3.44 Å, 3 Os at 2.74 Å
W ×2; neighbours 14 W at 2.73–3.44 Å
C ×4; neighbours 6 Os at 2.08–2.20 Å
Volume 101.7 Å³ per formula unit, formation energy 0.435 eV/atom

---

### NaSrNdWO6
Space group F-43m (No. 216), 40 atoms in the conventional cell
Cell: a = 8.366 Å
Na ×4; neighbours 12 O at 2.96 Å
Sr ×4; neighbours 12 O at 2.96 Å
Nd ×4; neighbours 6 O at 2.27 Å
W ×4; neighbours 6 O at 1.91 Å
O ×24; neighbours 1 W at 1.91 Å, 1 Nd at 2.27 Å, 2 Sr at 2.96 Å, 2 Na at 2.96 Å
Volume 146.4 Å³ per formula unit, formation energy -2.798 eV/atom
Same arrangement of atoms: SrCuEuBiO6, NaTbEuSbO6, SrCaDyNbO6, BaCaMnSnO6


## Relaxed crystal structure (±0.03 eV per atom)

### Re3S4O8F
Space group P1 (No. 1), 32 atoms in the conventional cell
Cell: a = 7.909 Å, b = 8.380 Å, c = 9.281 Å, α = 77.29 °, β = 74.27 °, γ = 85.23 °
Re ×1 at 0.1894 0.0005 0.9950; neighbours 1 F at 2.08 Å, 4 S at 2.38–2.41 Å, 4 Re at 2.55–2.77 Å
Re ×1 at 0.0464 0.0705 0.7466; neighbours 1 O at 1.70 Å, 3 S at 2.34–2.52 Å, 2 Re at 2.77–2.79 Å
Re ×1 at 0.9839 0.7900 0.9788; neighbours 1 O at 1.69 Å, 3 S at 2.31–2.43 Å, 2 Re at 2.55–2.79 Å
Re ×1 at 0.6880 0.0622 0.0561; neighbours 1 O at 1.69 Å, 1 F at 2.26 Å, 3 S at 2.34–2.51 Å, 2 Re at 2.64–2.66 Å
Re ×1 at 0.8966 0.9709 0.2403; neighbours 1 F at 1.95 Å, 4 S at 2.31–2.44 Å, 3 Re at 2.62–2.76 Å
Re ×1 at 0.9515 0.2482 0.0400; neighbours 1 O at 1.72 Å, 3 S at 2.35–2.41 Å, 3 Re at 2.62–2.71 Å
S ×1 at 0.3347 0.9406 0.7508; neighbours 1 O at 1.48 Å, 1 Re at 2.39 Å
S ×1 at 0.7000 0.1313 0.3857; neighbours 1 O at 1.47 Å, 1 Re at 2.31 Å
S ×1 at 0.2017 0.2586 0.8234; neighbours 3 Re at 2.38–2.41 Å
S ×1 at 0.7914 0.9159 0.8378; neighbours 3 Re at 2.31–2.51 Å
S ×1 at 0.1173 0.7566 0.1833; neighbours 3 Re at 2.37–2.44 Å
S ×1 at 0.7179 0.7849 0.1860; neighbours 3 Re at 2.40–2.43 Å
S ×1 at 0.1396 0.1389 0.2054; neighbours 3 Re at 2.39–2.41 Å
S ×1 at 0.8085 0.2679 0.8454; neighbours 3 Re at 2.34–2.52 Å
O ×1 at 0.8159 0.4878 0.4812; neighbours 1 O at 1.21 Å
O ×1 at 0.3599 0.8687 0.4250; neighbours 1 O at 1.27 Å
O ×1 at 0.3894 0.7701 0.7349; neighbours 1 S at 1.48 Å
O ×1 at 0.3018 0.7243 0.4623; neighbours 2 O at 1.26 Å
O ×1 at 0.6128 0.5848 0.9558; neighbours 1 O at 1.27 Å
O ×1 at 0.2901 0.4115 0.3486; neighbours 1 O at 1.21 Å
O ×1 at 0.3647 0.3790 0.4494; neighbours 1 O at 1.21 Å
O ×1 at 0.1701 0.6944 0.5761; neighbours 1 O at 1.26 Å
O ×1 at 0.4512 0.5532 0.0092; neighbours 2 O at 1.26 Å
O ×1 at 0.6974 0.0964 0.5486; neighbours 1 S at 1.47 Å
O ×1 at 0.3973 0.4355 0.9703; neighbours 1 O at 1.26 Å
O ×1 at 0.6779 0.5360 0.5542; neighbours 1 O at 1.21 Å
O ×1 at 0.0978 0.0971 0.5529; neighbours 1 Re at 1.70 Å
O ×1 at 0.0801 0.6321 0.8978; neighbours 1 Re at 1.69 Å
O ×1 at 0.5232 0.1582 0.1666; neighbours 1 Re at 1.69 Å
O ×1 at 0.8590 0.3955 0.1419; neighbours 1 Re at 1.72 Å
F ×1 at 0.4505 0.9808 0.0020; neighbours 2 Re at 2.08–2.26 Å
F ×1 at 0.8942 0.8577 0.4485; neighbours 1 Re at 1.95 Å
Volume 288.7 Å³ per formula unit, formation energy -6.21 eV per formula unit